## Crystal structures (calculated, ±1.2 kcal/mol per atom)

C8H6I3NO5
Space group Pbca (No. 61), 184 atoms in the conventional cell
Cell: a = 9.154 Å, b = 15.660 Å, c = 18.798 Å
H ×8 at 0.7157 0.4307 0.6789; neighbours 1 N at 1.02 Å
H ×8 at 0.5317 0.4798 0.8318; neighbours 1 O at 1.02 Å
H ×8 at 0.5825 0.3578 0.8660; neighbours 1 O at 0.98 Å
H ×8 at 0.8183 0.3484 0.7017; neighbours 1 N at 1.02 Å
H ×8 at 0.7782 0.1017 0.5539; neighbours 1 O at 1.00 Å
H ×8 at 0.6118 0.3732 0.7851; neighbours 1 O at 0.98 Å
C ×8 at 0.6366 0.2278 0.6622; neighbours 2 C at 1.39 Å, 1 I at 2.09 Å
C ×8 at 0.9167 0.2972 0.9217; neighbours 3 C at 1.39–1.50 Å
C ×8 at 0.8006 0.3369 0.9674; neighbours 2 O at 1.21–1.31 Å, 1 C at 1.50 Å
C ×8 at 0.5046 0.3498 0.6201; neighbours 2 C at 1.39 Å, 1 I at 2.09 Å
C ×8 at 0.5460 0.1745 0.6224; neighbours 3 C at 1.39–1.50 Å
C ×8 at 0.6218 0.3170 0.6596; neighbours 1 N at 1.39 Å, 2 C at 1.40 Å
C ×8 at 0.9383 0.2094 0.9214; neighbours 2 C at 1.39 Å, 1 I at 2.09 Å
C ×8 at 0.5627 0.0794 0.6282; neighbours 2 O at 1.22–1.30 Å, 1 C at 1.50 Å
I ×8 at 0.7881 0.1735 0.7324; neighbours 1 C at 2.09 Å
I ×8 at 0.8140 0.1306 0.9876; neighbours 1 C at 2.09 Å
I ×8 at 0.9563 0.4803 0.8746; neighbours 1 C at 2.09 Å
N ×8 at 0.7138 0.3702 0.6985; neighbours 2 H at 1.02 Å, 1 C at 1.39 Å
O ×8 at 0.6735 0.3425 0.9498; neighbours 1 C at 1.21 Å
O ×8 at 0.5392 0.3813 0.8228; neighbours 2 H at 0.98 Å
O ×8 at 0.6633 0.0404 0.6005; neighbours 1 C at 1.22 Å
O ×8 at 0.9604 0.0446 0.8333; neighbours 1 H at 1.02 Å, 1 C at 1.30 Å
O ×8 at 0.8542 0.1345 0.5277; neighbours 1 H at 1.00 Å, 1 C at 1.31 Å
Volume 336.8 Å³ per formula unit, formation energy -226 kcal/mol

Y3Ga5O12
Space group Ia-3d (No. 230), 160 atoms in the conventional cell
Cell: a = 12.233 Å
Y ×24 at 0.2500 0.3750 0.5000; neighbours 8 O at 2.33–2.42 Å
Ga ×24 at 0.7500 0.1250 0.0000; neighbours 4 O at 1.84 Å
Ga ×16 at 0.0000 0.5000 0.0000; neighbours 6 O at 1.99 Å
O ×96 at 0.3501 0.4725 0.0556; neighbours 2 Ga at 1.84–1.99 Å, 2 Y at 2.33–2.42 Å
Volume 228.8 Å³ per formula unit, formation energy -1379 kcal/mol
Same arrangement of atoms: Gd3Al5O12, Tm3Al5O12, Eu3Ga5O12, Tb3Ga5O12

Li9Co5Mn2O16
Space group Pm (No. 6), 32 atoms in the conventional cell
Cell: a = 4.945 Å, b = 5.625 Å, c = 9.366 Å, β = 100.96 °
Li ×1 at 0.5041 0.0000 0.9925; neighbours 6 O at 1.96–2.15 Å
Li ×2 at 0.7483 0.7482 0.2619; neighbours 6 O at 2.01–2.18 Å
Li ×1 at 0.9934 0.5000 0.5059; neighbours 6 O at 1.95–2.15 Å
Li ×2 at 0.2476 0.7621 0.7353; neighbours 6 O at 1.96–2.22 Å
Li ×1 at 0.5060 0.5000 0.9989; neighbours 6 O at 1.98–2.11 Å
Li ×1 at 0.9955 0.0000 0.5120; neighbours 6 O at 1.96–2.19 Å
Li ×1 at 0.7422 0.0000 0.7407; neighbours 6 O at 1.96–2.11 Å
Mn ×2 at 0.9969 0.2480 0.9963; neighbours 6 O at 1.82–1.95 Å, 1 Mn at 2.79 Å
Co ×1 at 0.2503 0.0000 0.2513; neighbours 6 O at 1.89–1.95 Å
Co ×2 at 0.5001 0.7511 0.5019; neighbours 6 O at 1.90–1.94 Å
Co ×1 at 0.7533 0.5000 0.7482; neighbours 6 O at 1.89–1.96 Å
Co ×1 at 0.2510 0.5000 0.2514; neighbours 6 O at 1.89–1.93 Å
O ×1 at 0.1203 0.0000 0.8903; neighbours 2 Mn at 1.88 Å, 4 Li at 1.96–2.16 Å
O ×2 at 0.3510 0.7494 0.1307; neighbours 2 Co at 1.92 Å, 1 Mn at 1.95 Å, 3 Li at 2.11–2.15 Å
O ×1 at 0.5959 0.5000 0.3787; neighbours 3 Co at 1.89–1.94 Å, 3 Li at 2.01–2.10 Å
O ×2 at 0.8518 0.7369 0.6250; neighbours 2 Co at 1.89 Å, 4 Li at 1.95–2.04 Å
O ×1 at 0.1081 0.5000 0.8830; neighbours 2 Mn at 1.91 Å, 1 Co at 1.96 Å, 3 Li at 2.06–2.22 Å
O ×1 at 0.5946 0.0000 0.3795; neighbours 3 Co at 1.89–1.92 Å, 3 Li at 2.03–2.13 Å
O ×1 at 0.8968 0.0000 0.1173; neighbours 2 Mn at 1.92 Å, 1 Co at 1.95 Å, 3 Li at 2.07–2.18 Å
O ×2 at 0.1490 0.7496 0.3668; neighbours 3 Co at 1.90–1.94 Å, 3 Li at 2.04–2.19 Å
O ×1 at 0.4063 0.5000 0.6214; neighbours 3 Co at 1.89–1.91 Å, 3 Li at 2.06–2.12 Å
O ×2 at 0.6556 0.7404 0.8808; neighbours 1 Mn at 1.82 Å, 1 Co at 1.96 Å, 4 Li at 1.98–2.21 Å
O ×1 at 0.9008 0.5000 0.1192; neighbours 1 Co at 1.93 Å, 2 Mn at 1.94 Å, 3 Li at 2.06–2.17 Å
O ×1 at 0.3808 0.0000 0.6122; neighbours 2 Co at 1.90 Å, 4 Li at 1.96 Å
Volume 255.8 Å³ per formula unit, formation energy -1401 kcal/mol